Crystal structures (calculated, ±1.2 kcal/mol per atom)

Mg2Si3
Space group P-1 (No. 2), 20 atoms in the conventional cell
Cell: a = 4.343 Å, b = 5.242 Å, c = 16.763 Å, α = 86.83 °, β = 89.09 °, γ = 67.75 °
Mg ×2 at 0.9452 0.1504 0.2001; neighbours 6 Si at 2.72–3.06 Å, 7 Mg at 3.25–3.45 Å
Mg ×2 at 0.6082 0.7715 0.1027; neighbours 9 Si at 2.78–3.11 Å, 4 Mg at 3.28–3.38 Å
Mg ×2 at 0.3565 0.2976 0.6993; neighbours 7 Si at 2.70–3.05 Å, 6 Mg at 3.25–3.48 Å
Mg ×2 at 0.0433 0.8806 0.5939; neighbours 9 Si at 2.77–3.13 Å, 4 Mg at 3.26–3.48 Å
Si ×2 at 0.8767 0.2351 0.0181; neighbours 4 Si at 2.40–2.54 Å, 4 Mg at 2.96–3.06 Å
Si ×2 at 0.6763 0.6586 0.9228; neighbours 4 Si at 2.39–2.54 Å, 5 Mg at 2.78–3.11 Å
Si ×2 at 0.5934 0.7425 0.6939; neighbours 2 Si at 2.40 Å, 6 Mg at 2.70–2.93 Å
Si ×2 at 0.3777 0.2271 0.5287; neighbours 4 Si at 2.36–2.63 Å, 5 Mg at 2.89–3.12 Å
Si ×2 at 0.7756 0.4531 0.5825; neighbours 4 Si at 2.36–2.63 Å, 5 Mg at 2.77–3.13 Å
Si ×2 at 0.1855 0.5901 0.1965; neighbours 2 Si at 2.39 Å, 6 Mg at 2.72–2.91 Å
Volume 88.2 Å³ per formula unit, formation energy 10 kcal/mol

Er2CoSi2
Space group C2/m (No. 12), 20 atoms in the conventional cell
Cell: a = 10.270 Å, b = 4.094 Å, c = 9.821 Å, β = 118.96 °
Er ×4 at 0.9996 0.0000 0.8265; neighbours 7 Si at 2.83–3.25 Å, 4 Co at 2.90–3.05 Å, 7 Er at 3.40–4.09 Å
Er ×4 at 0.3126 0.5000 0.3937; neighbours 6 Si at 2.83–3.06 Å, 2 Co at 3.21 Å, 9 Er at 3.37–4.09 Å
Co ×4 at 0.7285 0.0000 0.8767; neighbours 4 Si at 2.33–2.49 Å, 6 Er at 2.90–3.21 Å, 2 Co at 3.04 Å
Si ×4 at 0.9934 0.5000 0.6243; neighbours 1 Co at 2.49 Å, 1 Si at 2.51 Å, 7 Er at 2.83–3.06 Å
Si ×4 at 0.1467 0.5000 0.0645; neighbours 3 Co at 2.33–2.37 Å, 1 Si at 2.64 Å, 6 Er at 2.83–3.25 Å
Volume 90.3 Å³ per formula unit, formation energy -95 kcal/mol

CaSiO3
Space group I4/mcm (No. 140), 20 atoms in the conventional cell
Cell: a = 5.017 Å, c = 7.155 Å
Ca ×4 at 0.5000 0.0000 0.2500; neighbours 12 O at 2.42–2.62 Å
Si ×4 at 0.0000 0.0000 0.0000; neighbours 6 O at 1.78 Å
O ×4 at 0.5000 0.5000 0.2500; neighbours 2 Si at 1.79 Å, 4 Ca at 2.51 Å
O ×8 at 0.7707 0.2707 0.5000; neighbours 2 Si at 1.78 Å, 4 Ca at 2.42–2.62 Å
Volume 45.0 Å³ per formula unit, formation energy -371 kcal/mol
Same arrangement of atoms: SrMoO3, CeAlO3, BaPbO3, LaAlO3

Ba4MgMn4P8O28
Space group P1 (No. 1), 45 atoms in the conventional cell
Cell: a = 5.540 Å, b = 8.790 Å, c = 13.598 Å, α = 87.49 °, β = 84.31 °, γ = 88.99 °
Ba ×1 at 0.8521 0.3961 0.2525; neighbours 9 O at 2.59–3.62 Å
Ba ×1 at 0.8215 0.8985 0.3038; neighbours 10 O at 2.66–3.61 Å
Ba ×1 at 0.1941 0.6342 0.7486; neighbours 9 O at 2.63–3.25 Å
Ba ×1 at 0.2419 0.1292 0.7177; neighbours 10 O at 2.66–3.40 Å
Mg ×1 at 0.3729 0.7170 0.1599; neighbours 3 O at 1.92–2.06 Å
Mn ×1 at 0.7139 0.8461 0.6172; neighbours 6 O at 2.13–2.32 Å
Mn ×1 at 0.3418 0.1776 0.4004; neighbours 5 O at 2.08–2.27 Å
Mn ×1 at 0.7888 0.3069 0.8875; neighbours 5 O at 2.01–2.30 Å
Mn ×1 at 0.0687 0.6099 0.0355; neighbours 4 O at 2.10–2.41 Å
P ×1 at 0.2456 0.2657 0.0093; neighbours 4 O at 1.50–1.62 Å
P ×1 at 0.2510 0.8260 0.4909; neighbours 4 O at 1.51–1.62 Å
P ×1 at 0.6270 0.6621 0.9508; neighbours 4 O at 1.51–1.61 Å
P ×1 at 0.8157 0.2000 0.5252; neighbours 4 O at 1.52–1.61 Å
P ×1 at 0.3072 0.5817 0.3577; neighbours 4 O at 1.51–1.60 Å
P ×1 at 0.6967 0.9302 0.8180; neighbours 4 O at 1.50–1.60 Å
P ×1 at 0.7233 0.4371 0.6680; neighbours 4 O at 1.51–1.61 Å
P ×1 at 0.3569 0.0913 0.1894; neighbours 4 O at 1.51–1.59 Å
O ×1 at 0.3354 0.6548 0.4617; neighbours 2 P at 1.60–1.62 Å
O ×1 at 0.2687 0.1169 0.0820; neighbours 2 P at 1.59–1.62 Å
O ×1 at 0.7658 0.3718 0.5588; neighbours 2 P at 1.61 Å
O ×1 at 0.6990 0.8362 0.9209; neighbours 2 P at 1.60–1.61 Å
O ×1 at 0.5215 0.6366 0.2851; neighbours 1 P at 1.54 Å, 1 Mg at 2.06 Å, 2 Ba at 2.79–2.90 Å
O ×1 at 0.1453 0.1371 0.2650; neighbours 1 P at 1.54 Å, 1 Mn at 2.27 Å, 2 Ba at 2.78 Å
O ×1 at 0.4716 0.3931 0.7106; neighbours 1 P at 1.51 Å, 2 Ba at 2.63–2.66 Å
O ×1 at 0.9268 0.8903 0.7519; neighbours 1 P at 1.53 Å, 1 Mn at 2.32 Å, 2 Ba at 2.67–2.75 Å
O ×1 at 0.0730 0.3737 0.0679; neighbours 1 P at 1.53 Å, 1 Mn at 2.10 Å, 1 Ba at 2.69 Å
O ×1 at 0.3841 0.9331 0.4141; neighbours 1 P at 1.52 Å, 1 Mn at 2.16 Å, 2 Ba at 2.74–3.61 Å
O ×1 at 0.8322 0.5648 0.9005; neighbours 1 P at 1.53 Å, 2 Mn at 2.30–2.41 Å, 1 Ba at 2.79 Å
O ×1 at 0.6752 0.0943 0.6002; neighbours 1 P at 1.52 Å, 1 Mn at 2.19 Å, 1 Ba at 2.77 Å
O ×1 at 0.6499 0.6532 0.0616; neighbours 1 P at 1.52 Å, 1 Mg at 2.02 Å, 1 Mn at 2.34 Å, 1 Ba at 3.62 Å
O ×1 at 0.7258 0.1969 0.4227; neighbours 1 P at 1.53 Å, 1 Mn at 2.19 Å, 2 Ba at 2.88–3.15 Å
O ×1 at 0.1300 0.2164 0.9191; neighbours 1 P at 1.52 Å, 1 Mn at 2.11 Å, 1 Ba at 2.88 Å
O ×1 at 0.3377 0.8350 0.5924; neighbours 1 P at 1.51 Å, 1 Mn at 2.15 Å, 2 Ba at 2.77–3.17 Å
O ×1 at 0.4838 0.8761 0.7672; neighbours 1 P at 1.52 Å, 1 Mn at 2.32 Å, 2 Ba at 2.67–2.72 Å
O ×1 at 0.9164 0.3674 0.7301; neighbours 1 P at 1.53 Å, 1 Mn at 2.23 Å, 2 Ba at 2.74–2.86 Å
O ×1 at 0.5795 0.1781 0.2072; neighbours 1 P at 1.51 Å, 2 Ba at 2.59–3.08 Å
O ×1 at 0.0696 0.6393 0.3244; neighbours 1 P at 1.51 Å, 2 Ba at 2.66–2.74 Å
O ×1 at 0.7552 0.6080 0.6540; neighbours 1 P at 1.52 Å, 1 Mn at 2.14 Å, 2 Ba at 2.88–3.25 Å
O ×1 at 0.6780 0.0961 0.8392; neighbours 1 P at 1.50 Å, 1 Mn at 2.11 Å, 2 Ba at 3.06–3.40 Å
O ×1 at 0.3781 0.6335 0.9204; neighbours 1 P at 1.51 Å, 1 Mn at 2.21 Å, 1 Ba at 2.64 Å
O ×1 at 0.4089 0.9222 0.1989; neighbours 1 P at 1.51 Å, 1 Mg at 1.92 Å, 2 Ba at 2.81–3.43 Å
O ×1 at 0.9772 0.8402 0.4922; neighbours 1 P at 1.52 Å, 1 Mn at 2.13 Å, 1 Ba at 2.81 Å
O ×1 at 0.4975 0.3258 0.9875; neighbours 1 P at 1.50 Å, 1 Mn at 2.01 Å
O ×1 at 0.0880 0.1743 0.5238; neighbours 1 P at 1.52 Å, 1 Mn at 2.08 Å, 1 Ba at 2.86 Å
O ×1 at 0.3187 0.4108 0.3711; neighbours 1 P at 1.51 Å, 1 Mn at 2.08 Å, 2 Ba at 3.19–3.23 Å
Volume 658.2 Å³ per formula unit, formation energy -2838 kcal/mol

GdIn3
Space group Pm-3m (No. 221), 4 atoms in the conventional cell
Cell: a = 4.578 Å
Gd ×1 at 0.0000 0.0000 0.0000; neighbours 12 In at 3.24 Å, 6 Gd at 4.58 Å
In ×3 at 0.5000 0.0000 0.5000; neighbours 8 In at 3.24 Å, 4 Gd at 3.24 Å
Volume 95.9 Å³ per formula unit, formation energy -51 kcal/mol
Same arrangement of atoms: UIn3, TiPd3, ScRh3, NdTl3

GdBS3O12
Space group C2/c (No. 15), 136 atoms in the conventional cell
Cell: a = 13.460 Å, b = 11.410 Å, c = 11.018 Å, β = 93.48 °
Gd ×8 at 0.1879 0.5491 0.6556; neighbours 8 O at 2.28–2.47 Å
B ×8 at 0.9995 0.8298 0.4712; neighbours 4 O at 1.44–1.49 Å
S ×8 at 0.1378 0.2986 0.8606; neighbours 4 O at 1.44–1.54 Å
S ×8 at 0.3719 0.4859 0.9221; neighbours 4 O at 1.43–1.52 Å
S ×8 at 0.9227 0.6499 0.5803; neighbours 4 O at 1.44–1.53 Å
O ×8 at 0.1809 0.3420 0.9756; neighbours 1 S at 1.45 Å, 1 Gd at 2.34 Å
O ×8 at 0.1944 0.2014 0.8155; neighbours 1 S at 1.45 Å, 1 Gd at 2.36 Å
O ×8 at 0.1210 0.3904 0.7715; neighbours 1 S at 1.44 Å, 1 Gd at 2.42 Å
O ×8 at 0.0332 0.2518 0.8819; neighbours 1 B at 1.45 Å, 1 S at 1.54 Å
O ×8 at 0.3136 0.4796 0.8096; neighbours 1 S at 1.43 Å, 1 Gd at 2.45 Å
O ×8 at 0.3220 0.5187 0.0284; neighbours 1 S at 1.44 Å, 1 Gd at 2.47 Å
O ×8 at 0.9189 0.8661 0.9395; neighbours 1 B at 1.49 Å, 1 S at 1.51 Å
O ×8 at 0.9589 0.0672 0.9035; neighbours 1 B at 1.48 Å, 1 S at 1.52 Å
O ×8 at 0.9217 0.7780 0.5382; neighbours 1 B at 1.44 Å, 1 S at 1.53 Å
O ×8 at 0.8500 0.6487 0.6717; neighbours 1 S at 1.45 Å, 1 Gd at 2.30 Å
O ×8 at 0.0225 0.6215 0.6266; neighbours 1 S at 1.44 Å, 1 Gd at 2.38 Å
O ×8 at 0.8910 0.5790 0.4766; neighbours 1 S at 1.44 Å, 1 Gd at 2.28 Å
Volume 211.1 Å³ per formula unit, formation energy -823 kcal/mol

Ni2GaGe3
Space group C222_1 (No. 20), 24 atoms in the conventional cell
Cell: a = 5.676 Å, b = 10.767 Å, c = 5.671 Å
Ga ×4 at 0.2489 0.0000 0.0000; neighbours 4 Ni at 2.47 Å, 6 Ge at 2.77–2.85 Å
Ni ×4 at 0.0000 0.1350 0.2500; neighbours 6 Ge at 2.46–2.49 Å, 2 Ga at 2.47 Å, 1 Ni at 2.49 Å
Ni ×4 at 0.5000 0.1341 0.7500; neighbours 6 Ge at 2.46–2.49 Å, 2 Ga at 2.48 Å, 1 Ni at 2.49 Å
Ge ×4 at 0.2472 0.5000 0.0000; neighbours 4 Ni at 2.46–2.49 Å, 2 Ge at 2.82 Å, 4 Ga at 2.83–2.85 Å
Ge ×8 at 0.1552 0.2473 0.9060; neighbours 4 Ni at 2.46–2.49 Å, 2 Ge at 2.50–2.82 Å, 1 Ga at 2.77 Å
Volume 86.6 Å³ per formula unit, formation energy -35 kcal/mol

CdSnAs2
Space group I-42d (No. 122), 16 atoms in the conventional cell
Cell: a = 6.081 Å, c = 11.913 Å
Cd ×4 at 0.5000 0.0000 0.7500; neighbours 4 As at 2.63 Å
Sn ×4 at 0.5000 0.5000 0.0000; neighbours 4 As at 2.60 Å
As ×8 at 0.2458 0.2500 0.6250; neighbours 2 Sn at 2.60 Å, 2 Cd at 2.63 Å
Volume 110.1 Å³ per formula unit, formation energy -16 kcal/mol
Same arrangement of atoms: LiInSe2, MnGeP2, ZnSiAs2, LiSbN2